Crystal structures of RbNaMg6 (computed, machine-learned potential, ±5 kJ/mol)

A) P1, 234.2 Å³ per formula unit, energy above the lowest 0.0 kJ/mol; a = 3.268 Å, b = 8.107 Å, c = 17.679 Å, α = 89.9 °, β = 89.7 °, γ = 90.0 °
   Rb: 2 Rb at 3.27 Å, 9 Mg at 3.61–3.98 Å, 2 Na at 4.08 Å
   Na: 2 Na at 3.27 Å, 5 Mg at 3.53–3.80 Å, 2 Rb at 4.08 Å
   Mg: 8 to 10 Mg at 3.07–3.33 Å, 0 to 2 Na at 3.53–3.80 Å, 0 to 2 Rb at 3.61–3.98 Å

B) Amm2, 230.7 Å³ per formula unit, energy above the lowest 76.3 kJ/mol; a = 5.344 Å, b = 7.130 Å, c = 12.107 Å
   Rb: 2 Na at 3.27 Å, 10 Mg at 3.52–3.61 Å, 2 Rb at 5.34 Å
   Na: 8 Mg at 3.17–3.58 Å, 2 Rb at 3.27 Å
   Mg: 0 to 2 Na at 3.17–3.58 Å, 6 to 8 Mg at 3.07–3.45 Å, 0 to 2 Rb at 3.52–3.61 Å

Crystal structures of RbNaMg6O7 (±10 kJ/mol)

1) P4mm, 200.0 Å³ per formula unit, energy above the lowest 10.8 kJ/mol
   Rb: 5 O at 2.61–3.29 Å
   Na: 4 O at 2.15 Å
   Mg: 4 to 6 O at 1.85–2.51 Å
   O: 1 to 6 Mg at 1.85–2.51 Å, 0 to 2 Rb at 2.61–3.29 Å, 0 to 2 Na at 2.15 Å
2) P4mm, 196.9 Å³ per formula unit, energy above the lowest 59.1 kJ/mol
   Rb: 6 O at 2.66–3.68 Å
   Na: 6 O at 2.09–2.39 Å
   Mg: 4 to 5 O at 1.97–2.15 Å
   O: 3 to 5 Mg at 1.97–2.15 Å, 0 to 2 Na at 2.09–2.39 Å, 0 to 2 Rb at 2.66–3.68 Å
3) P4mm, 170.9 Å³ per formula unit, energy above the lowest 99.3 kJ/mol
   Rb: 9 O at 2.35–3.49 Å
   Na: 6 O at 2.25 Å
   Mg: 4 to 6 O at 1.87–2.58 Å
   O: 2 to 6 Mg at 1.87–2.58 Å, 0 to 2 Na at 2.25 Å, 0 to 4 Rb at 2.35–3.49 Å
4) P4mm, 169.2 Å³ per formula unit, energy above the lowest 0.0 kJ/mol
   Rb: 9 O at 2.37–3.49 Å
   Na: 5 O at 2.06–2.30 Å
   Mg: 4 to 6 O at 1.88–2.29 Å
   O: 0 to 2 Na at 2.06–2.30 Å, 4 to 6 Mg at 1.88–2.29 Å, 0 to 4 Rb at 2.37–3.49 Å

Crystal structures of RbNdMo2O8 (±1.9 kcal/mol)

a) C2/c, 165.1 Å³ per formula unit, relative energy 0.0 kcal/mol; a = 10.717 Å, b = 10.500 Å, c = 7.767 Å, β = 130.9 °
   Rb (0.500, 0.694, 0.250): 12 O at 2.83–3.26 Å
   Nd (0.500, 0.270, 0.250): 8 O at 2.33–2.63 Å
   Mo (0.308, 0.999, 0.262): 6 O at 1.74–2.48 Å
   O (0.314, 0.923, 0.068): 2 Mo at 1.74–2.48 Å, 2 Rb at 2.83 Å
   O (0.765, 0.157, 0.367): 1 Mo at 1.83 Å, 2 Nd at 2.44–2.63 Å, 1 Rb at 3.21 Å
   O (0.526, 0.106, 0.475): 2 Mo at 1.95–2.10 Å, 1 Nd at 2.33 Å, 1 Rb at 3.14 Å
   O (0.130, 0.929, 0.195): 1 Mo at 1.77 Å, 1 Nd at 2.39 Å, 2 Rb at 3.04–3.26 Å

b) Pbcn, 196.5 Å³ per formula unit, relative energy 1.3 kcal/mol; a = 5.159 Å, b = 18.648 Å, c = 8.169 Å
   Rb (0.000, 0.769, 0.250): 10 O at 2.80–3.72 Å
   Nd (0.500, 0.507, 0.250): 8 O at 2.35–2.57 Å
   Mo (0.020, 0.601, 0.981): 5 O at 1.72–2.74 Å
   O (0.221, 0.601, 0.156): 1 Mo at 1.76 Å, 1 Nd at 2.39 Å, 1 Rb at 3.42 Å
   O (0.237, 0.592, 0.811): 2 Mo at 1.79–2.74 Å, 1 Nd at 2.35 Å, 1 Rb at 2.97 Å
   O (0.755, 0.535, 0.002): 1 Mo at 1.84 Å, 2 Nd at 2.47–2.57 Å
   O (0.892, 0.686, 0.972): 1 Mo at 1.72 Å, 3 Rb at 2.80–3.72 Å

Crystal structures of RbNp3 (±3 kJ/mol)

a) I4/mmm, 131.4 Å³ per formula unit, relative energy 0.4 kJ/mol; a = 5.053 Å, c = 10.296 Å
   Rb (0.500, 0.500, 0.500): 12 Np at 3.57–3.61 Å, 4 Rb at 5.05 Å
   Np (0.000, 0.500, 0.250): 8 Np at 3.57–3.61 Å, 4 Rb at 3.61 Å
   Np (0.500, 0.500, 0.000): 4 Rb at 3.57 Å, 8 Np at 3.61 Å

b) Pm-3m, 131.3 Å³ per formula unit, relative energy 0.0 kJ/mol; a = 5.083 Å
   Rb (0.000, 0.000, 0.000): 12 Np at 3.59 Å, 6 Rb at 5.08 Å
   Np (0.000, 0.500, 0.500): 8 Np at 3.59 Å, 4 Rb at 3.59 Å

Crystal structures of RbO2 (±7 meV/atom)

a) I4/mmm, 58.5 Å³ per formula unit, relative energy 0 meV/atom; a = 4.087 Å, c = 7.007 Å
   Rb (0.500, 0.500, 0.500): 10 O at 2.83–2.97 Å
   O (0.000, 0.000, 0.405): 1 O at 1.34 Å, 5 Rb at 2.83–2.97 Å
b) P4/mmm, 112.0 Å³ per formula unit, relative energy 1396 meV/atom; a = 4.084 Å, c = 6.712 Å
   Rb (0.000, 0.000, 0.500): 6 O at 2.89–3.36 Å
   O (0.000, 0.000, 0.000): 2 Rb at 3.36 Å
   O (0.500, 0.500, 0.500): 4 Rb at 2.89 Å
c) C2/m, 54.3 Å³ per formula unit, relative energy 24 meV/atom; a = 5.254 Å, b = 5.284 Å, c = 4.092 Å, β = 107.0 °
   Rb (0.000, 0.500, 0.500): 10 O at 2.83–3.15 Å
   O (0.952, 0.000, 0.134): 1 O at 1.34 Å, 5 Rb at 2.83–3.15 Å

Crystal structures of RbOsO3 (±3 kJ/mol)

a) R-3, 78.4 Å³ per formula unit, energy above the lowest 0.0 kJ/mol
   Rb: 9 O at 2.65–3.58 Å
   Os: 6 O at 1.96 Å
   O: 2 Os at 1.96 Å, 3 Rb at 2.65–3.58 Å

b) Pm-3m, 60.2 Å³ per formula unit, energy above the lowest 9.9 kJ/mol
   Rb: 12 O at 2.77 Å
   Os: 6 O at 1.96 Å
   O: 2 Os at 1.96 Å, 4 Rb at 2.77 Å